# Crystal structure (calculated, from a machine-learned potential, ±0.7 kcal/mol per atom)

NaS
Space group P4/mmm (No. 123), 2 atoms in the conventional cell
Cell: a = 3.703 Å, c = 2.639 Å
Na ×1 at 0.0000 0.0000 0.0000; neighbours 8 S at 2.93 Å
S ×1 at 0.5000 0.5000 0.5000; neighbours 8 Na at 2.93 Å
Volume 36.2 Å³ per formula unit, formation energy -35 kcal/mol